## Relaxed crystal structure (computed, machine-learned potential, ±0.03 eV/atom)

### Ag8GeTe6
Space group P1 (No. 1), 15 atoms in the conventional cell
Cell: a = 8.024 Å, b = 8.098 Å, c = 8.112 Å, α = 60.77 °, β = 61.25 °, γ = 61.97 °
Ag ×1 at 0.9916 0.6980 0.3306; neighbours 4 Te at 2.81–2.93 Å, 2 Ag at 2.90–3.07 Å
Ag ×1 at 0.2134 0.7049 0.9209; neighbours 3 Te at 2.73–3.31 Å, 6 Ag at 2.86–3.17 Å
Ag ×1 at 0.6483 0.4163 0.9304; neighbours 4 Te at 2.80–2.87 Å, 2 Ag at 2.95–3.17 Å
Ag ×1 at 0.7890 0.9283 0.8951; neighbours 4 Te at 2.74–3.52 Å, 4 Ag at 2.94–3.07 Å
Ag ×1 at 0.2496 0.0743 0.6067; neighbours 3 Te at 2.79–2.87 Å, 3 Ag at 2.86–3.10 Å
Ag ×1 at 0.9655 0.5070 0.9272; neighbours 4 Te at 2.77–3.36 Å, 3 Ag at 2.94–3.06 Å
Ag ×1 at 0.0196 0.9736 0.4689; neighbours 3 Te at 2.77–2.80 Å, 3 Ag at 2.96–3.10 Å
Ag ×1 at 0.3819 0.9683 0.9415; neighbours 4 Te at 2.82–2.94 Å, 3 Ag at 2.98–3.11 Å
Ge ×1 at 0.5197 0.5173 0.4378; neighbours 4 Te at 2.54–2.55 Å
Te ×1 at 0.9772 0.0592 0.9929; neighbours 7 Ag at 2.74–3.36 Å
Te ×1 at 0.7309 0.7797 0.6864; neighbours 6 Ag at 2.77–2.82 Å
Te ×1 at 0.4295 0.8959 0.3050; neighbours 1 Ge at 2.55 Å, 4 Ag at 2.77–3.17 Å
Te ×1 at 0.3912 0.3715 0.8185; neighbours 1 Ge at 2.55 Å, 5 Ag at 2.73–3.52 Å
Te ×1 at 0.8984 0.3894 0.3305; neighbours 1 Ge at 2.54 Å, 3 Ag at 2.77–2.93 Å
Te ×1 at 0.3683 0.4056 0.3120; neighbours 1 Ge at 2.54 Å, 4 Ag at 2.79–3.31 Å
Volume 383.7 Å³ per formula unit, formation energy -0.094 eV/atom

* * *

## Relaxed crystal structures (±1.2 kcal/mol per atom)

K3CoC6N6
Space group P2_1/c (No. 14), 32 atoms in the conventional cell
Cell: a = 6.917 Å, b = 10.287 Å, c = 8.277 Å, β = 107.47 °
K ×4; neighbours 7 N at 2.83–3.52 Å
K ×2; neighbours 6 N at 2.74–2.94 Å
Co ×2; neighbours 6 C at 1.88 Å
C ×4; neighbours 1 N at 1.17 Å, 1 Co at 1.88 Å
C ×4; neighbours 1 N at 1.17 Å, 1 Co at 1.89 Å
C ×4; neighbours 1 N at 1.17 Å, 1 Co at 1.89 Å
N ×4; neighbours 1 C at 1.17 Å, 3 K at 2.83–3.13 Å
N ×4; neighbours 1 C at 1.17 Å, 3 K at 2.74–2.88 Å
N ×4; neighbours 1 C at 1.17 Å, 4 K at 2.83–3.52 Å
Volume 280.9 Å³ per formula unit, formation energy -81 kcal/mol

K2MoS2O10
Space group P2_1/c (No. 14), 60 atoms in the conventional cell
Cell: a = 8.917 Å, b = 12.304 Å, c = 8.841 Å, β = 112.31 °
K ×4; neighbours 10 O at 2.72–3.35 Å
K ×4; neighbours 8 O at 2.58–3.52 Å
Mo ×4; neighbours 6 O at 1.69–2.19 Å
S ×4; neighbours 4 O at 1.44–1.53 Å
S ×4; neighbours 4 O at 1.44–1.53 Å
O ×4; neighbours 1 Mo at 1.70 Å, 2 K at 2.87–3.27 Å
O ×4; neighbours 1 S at 1.44 Å, 2 K at 2.58–2.72 Å
O ×4; neighbours 1 S at 1.49 Å, 1 Mo at 2.17 Å, 1 K at 2.93 Å
O ×4; neighbours 1 Mo at 1.69 Å, 2 K at 2.75–3.02 Å
O ×4; neighbours 1 S at 1.53 Å, 1 Mo at 2.02 Å, 1 K at 3.52 Å
O ×4; neighbours 1 S at 1.45 Å, 3 K at 2.66–3.22 Å
O ×4; neighbours 1 S at 1.45 Å, 3 K at 2.75–3.35 Å
O ×4; neighbours 1 S at 1.49 Å, 1 Mo at 2.19 Å, 1 K at 2.79 Å
O ×4; neighbours 1 S at 1.44 Å, 2 K at 2.73–3.03 Å
O ×4; neighbours 1 S at 1.53 Å, 1 Mo at 2.00 Å, 1 K at 2.85 Å
Volume 224.3 Å³ per formula unit, formation energy -668 kcal/mol

ZnB2H8
Space group I4_122 (No. 98), 44 atoms in the conventional cell
Cell: a = 6.745 Å, c = 12.407 Å
Zn ×4; neighbours 8 H at 1.84–2.16 Å, 4 B at 2.34 Å
B ×8; neighbours 4 H at 1.21–1.23 Å, 2 Zn at 2.34 Å
H ×16; neighbours 1 B at 1.23 Å, 1 Zn at 1.84 Å
H ×16; neighbours 1 B at 1.21 Å, 1 Zn at 2.16 Å
Volume 141.1 Å³ per formula unit, formation energy -10 kcal/mol

Cu11PdN4
Space group P4/mmm (No. 123), 16 atoms in the conventional cell
Cell: a = 7.401 Å, c = 3.771 Å
Cu ×1; neighbours 2 N at 1.89 Å, 4 Cu at 2.50 Å
Cu ×4; neighbours 2 N at 1.80–1.90 Å, 8 Cu at 2.61–2.70 Å, 2 Pd at 2.68 Å
Cu ×2; neighbours 2 N at 1.89 Å, 8 Cu at 2.61 Å
Cu ×4; neighbours 7 Cu at 2.50–2.70 Å, 1 Pd at 2.74 Å
Pd ×1; neighbours 2 N at 1.89 Å, 12 Cu at 2.68–2.74 Å
N ×1; neighbours 2 Cu at 1.89 Å
N ×1; neighbours 2 Pd at 1.89 Å, 4 Cu at 1.90 Å
N ×2; neighbours 4 Cu at 1.80–1.89 Å
Volume 206.6 Å³ per formula unit, formation energy 236 kcal/mol

Mg14LaBi
Space group Amm2 (No. 38), 32 atoms in the conventional cell
Cell: a = 10.525 Å, b = 6.462 Å, c = 11.446 Å
La ×2; neighbours 2 Bi at 3.23 Å, 10 Mg at 3.28–3.35 Å
Mg ×2; neighbours 12 Mg at 3.13–3.31 Å
Mg ×2; neighbours 12 Mg at 3.14–3.35 Å
Mg ×4; neighbours 8 Mg at 3.12–3.37 Å, 2 Bi at 3.21–3.36 Å, 2 La at 3.28 Å
Mg ×4; neighbours 12 Mg at 3.12–3.35 Å
Mg ×8; neighbours 10 Mg at 3.12–3.37 Å, 1 Bi at 3.34 Å, 1 La at 3.35 Å
Mg ×4; neighbours 11 Mg at 3.16–3.32 Å, 1 La at 3.35 Å
Mg ×4; neighbours 11 Mg at 3.21–3.35 Å, 1 Bi at 3.29 Å
Bi ×2; neighbours 10 Mg at 3.21–3.36 Å, 2 La at 3.23 Å
Volume 389.2 Å³ per formula unit, formation energy -21 kcal/mol

K3LiMg4Si12O30
Space group Ccc2 (No. 37), 200 atoms in the conventional cell
Cell: a = 10.228 Å, b = 17.726 Å, c = 13.932 Å
K ×8; neighbours 9 O at 2.71–2.95 Å
K ×4; neighbours 12 O at 2.93–2.98 Å
Li ×4; neighbours 4 O at 1.99 Å
Mg ×8; neighbours 6 O at 2.02–2.17 Å
Mg ×4; neighbours 4 O at 1.96 Å
Mg ×4; neighbours 4 O at 1.96 Å
Si ×8; neighbours 4 O at 1.59–1.62 Å
Si ×8; neighbours 4 O at 1.59–1.62 Å
Si ×8; neighbours 4 O at 1.57–1.63 Å
Si ×8; neighbours 4 O at 1.59–1.62 Å
Si ×8; neighbours 4 O at 1.59–1.63 Å
Si ×8; neighbours 4 O at 1.57–1.63 Å
O ×8; neighbours 2 Si at 1.62 Å, 1 K at 2.97 Å
O ×8; neighbours 2 Si at 1.62–1.63 Å, 1 K at 2.98 Å
O ×8; neighbours 2 Si at 1.62 Å, 1 K at 2.96 Å
O ×8; neighbours 2 Si at 1.61 Å, 1 K at 2.94 Å
O ×8; neighbours 2 Si at 1.62 Å, 1 K at 2.72 Å
O ×8; neighbours 2 Si at 1.61 Å, 1 K at 2.72 Å
O ×8; neighbours 1 Si at 1.59 Å, 2 Mg at 1.96–2.16 Å, 1 K at 2.95 Å
O ×8; neighbours 1 Si at 1.59 Å, 2 Mg at 1.96–2.12 Å, 1 K at 2.95 Å
O ×8; neighbours 1 Si at 1.57 Å, 1 Li at 1.99 Å, 1 Mg at 2.02 Å, 1 K at 2.88 Å
O ×8; neighbours 1 Si at 1.59 Å, 2 Mg at 1.96–2.17 Å, 1 K at 2.93 Å
O ×8; neighbours 1 Si at 1.57 Å, 1 Li at 1.99 Å, 1 Mg at 2.02 Å, 1 K at 2.88 Å
O ×8; neighbours 1 Si at 1.59 Å, 2 Mg at 1.96–2.12 Å, 1 K at 2.93 Å
O ×8; neighbours 2 Si at 1.62 Å, 1 K at 2.93 Å
O ×8; neighbours 2 Si at 1.62 Å, 1 K at 2.95 Å
O ×8; neighbours 2 Si at 1.61 Å, 1 K at 2.71 Å
Volume 631.5 Å³ per formula unit, formation energy -3602 kcal/mol

LiClO4
Space group Pnma (No. 62), 24 atoms in the conventional cell
Cell: a = 8.580 Å, b = 6.708 Å, c = 4.781 Å
Li ×4; neighbours 6 O at 1.98–2.34 Å
Cl ×4; neighbours 4 O at 1.43–1.45 Å
O ×4; neighbours 1 Cl at 1.45 Å, 2 Li at 2.12 Å
O ×8; neighbours 1 Cl at 1.43 Å, 1 Li at 1.98 Å
O ×4; neighbours 1 Cl at 1.44 Å, 2 Li at 2.34 Å
Volume 68.8 Å³ per formula unit, formation energy -95 kcal/mol

NdScS3
Space group Pnma (No. 62), 20 atoms in the conventional cell
Cell: a = 7.102 Å, b = 9.470 Å, c = 6.428 Å
Nd ×4; neighbours 8 S at 2.79–3.32 Å
Sc ×4; neighbours 6 S at 2.53–2.57 Å
S ×8; neighbours 2 Sc at 2.54–2.57 Å, 3 Nd at 2.83–3.32 Å
S ×4; neighbours 2 Sc at 2.53 Å, 2 Nd at 2.79 Å
Volume 108.1 Å³ per formula unit, formation energy -269 kcal/mol